# Relaxed crystal structure (calculated, from a machine-learned potential, ±3 kJ/mol per atom)

Sr2MgGdRuO6
Space group P1 (No. 1), 11 atoms in the conventional cell
Cell: a = 5.666 Å, b = 5.691 Å, c = 6.278 Å, α = 89.61 °, β = 63.37 °, γ = 60.71 °
Sr ×1 at 0.6400 0.2054 0.5539; neighbours 6 O at 2.36–2.45 Å
Sr ×1 at 0.5510 0.7488 0.1760; neighbours 8 O at 2.44–3.35 Å
Gd ×1 at 0.0246 0.0110 0.9668; neighbours 6 O at 2.20–2.51 Å
Mg ×1 at 0.2839 0.3988 0.0653; neighbours 5 O at 1.94–2.40 Å
Ru ×1 at 0.9780 0.5285 0.5541; neighbours 6 O at 2.09–2.25 Å
O ×1 at 0.4967 0.6164 0.8221; neighbours 1 Gd at 2.24 Å, 1 Ru at 2.25 Å, 1 Mg at 2.26 Å, 2 Sr at 2.44–2.54 Å
O ×1 at 0.4726 0.3673 0.2688; neighbours 1 Mg at 1.96 Å, 1 Ru at 2.22 Å, 3 Sr at 2.37–3.35 Å, 1 Gd at 2.45 Å
O ×1 at 0.9109 0.7592 0.2842; neighbours 1 Mg at 1.94 Å, 1 Ru at 2.19 Å, 3 Sr at 2.36–3.35 Å, 1 Gd at 2.48 Å
O ×1 at 0.0863 0.2143 0.2777; neighbours 1 Mg at 1.98 Å, 1 Ru at 2.14 Å, 2 Sr at 2.37–2.46 Å, 1 Gd at 2.51 Å
O ×1 at 0.0959 0.3348 0.8091; neighbours 1 Ru at 2.11 Å, 1 Gd at 2.21 Å, 1 Mg at 2.40 Å, 2 Sr at 2.45–2.64 Å
O ×1 at 0.8247 0.8935 0.7897; neighbours 1 Ru at 2.09 Å, 1 Gd at 2.20 Å, 2 Sr at 2.44–2.61 Å
Volume 151.9 Å³ per formula unit, formation energy -2700 kJ/mol